## Crystal structures (calculated, ±1.2 kcal/mol per atom)

### Na2MgZnS3O12
Space group P1 (No. 1), 114 atoms in the conventional cell
Cell: a = 8.645 Å, b = 8.666 Å, c = 21.678 Å, α = 90.57 °, β = 90.15 °, γ = 119.91 °
Na: neighbours 6 to 8 O at 2.36–2.71 Å
Mg: neighbours 6 O at 1.98–2.12 Å
Zn: neighbours 6 O at 1.99–2.21 Å
S: neighbours 4 O at 1.45–1.49 Å
O: neighbours 1 S at 1.45–1.49 Å, 0 to 1 Mg at 1.98–2.12 Å, 0 to 2 Na at 2.36–2.71 Å, 0 to 1 Zn at 1.99–2.21 Å
Volume 234.6 Å³ per formula unit, formation energy -885 kcal/mol

---

### ZnCr2F12
Space group P-1 (No. 2), 15 atoms in the conventional cell
Cell: a = 4.853 Å, b = 5.155 Å, c = 8.463 Å, α = 105.45 °, β = 90.53 °, γ = 116.37 °
Zn ×1 at 0.5000 0.0000 0.5000; neighbours 6 F at 2.00–2.06 Å
Cr ×2 at 0.7645 0.4866 0.2362; neighbours 6 F at 1.68–1.85 Å
F ×2 at 0.9329 0.2576 0.2115; neighbours 1 Cr at 1.68 Å
F ×2 at 0.4277 0.2798 0.7000; neighbours 1 Cr at 1.81 Å, 1 Zn at 2.06 Å
F ×2 at 0.5068 0.2602 0.3607; neighbours 1 Cr at 1.85 Å, 1 Zn at 2.00 Å
F ×2 at 0.0058 0.2730 0.8674; neighbours 1 Cr at 1.71 Å
F ×2 at 0.4907 0.2694 0.0627; neighbours 1 Cr at 1.72 Å
F ×2 at 0.9565 0.2615 0.5721; neighbours 1 Cr at 1.85 Å, 1 Zn at 2.00 Å
Volume 180.9 Å³ per formula unit, formation energy -758 kcal/mol

---

### Rb2MnSO4F3
Space group P2_1/c (No. 14), 44 atoms in the conventional cell
Cell: a = 7.246 Å, b = 11.031 Å, c = 8.727 Å, β = 92.36 °
Rb ×4 at 0.7961 0.1898 0.8229; neighbours 6 O at 2.82–3.71 Å, 4 F at 2.84–3.05 Å
Rb ×4 at 0.3021 0.3098 0.6740; neighbours 4 F at 2.79–3.06 Å, 6 O at 2.80–3.61 Å
Mn ×2 at 0.5000 0.5000 0.0000; neighbours 4 F at 1.82–1.92 Å, 2 O at 2.12 Å
Mn ×2 at 0.0000 0.5000 0.0000; neighbours 4 F at 1.82–2.11 Å, 2 O at 1.95 Å
S ×4 at 0.7499 0.5008 0.6950; neighbours 4 O at 1.45–1.52 Å
O ×4 at 0.6729 0.4020 0.6029; neighbours 1 S at 1.45 Å, 3 Rb at 2.82–3.13 Å
O ×4 at 0.8356 0.5949 0.6057; neighbours 1 S at 1.45 Å, 3 Rb at 2.80–3.24 Å
O ×4 at 0.8941 0.4445 0.8039; neighbours 1 S at 1.52 Å, 1 Mn at 1.95 Å, 3 Rb at 2.90–3.71 Å
O ×4 at 0.3945 0.0566 0.7115; neighbours 1 S at 1.49 Å, 1 Mn at 2.12 Å, 3 Rb at 2.89–3.61 Å
F ×4 at 0.0214 0.3410 0.0550; neighbours 1 Mn at 1.82 Å, 3 Rb at 2.79–3.05 Å
F ×4 at 0.5267 0.1594 0.4538; neighbours 1 Mn at 1.82 Å, 3 Rb at 2.84–3.06 Å
F ×4 at 0.2596 0.0031 0.3989; neighbours 2 Mn at 1.92–2.11 Å, 2 Rb at 2.87–2.89 Å
Volume 174.3 Å³ per formula unit, formation energy -613 kcal/mol

---

### LiSr2Sn
Space group P4/mmm (No. 123), 4 atoms in the conventional cell
Cell: a = 5.640 Å, c = 4.103 Å
Sr ×2 at 0.5000 0.0000 0.5000; neighbours 4 Li at 3.49 Å, 4 Sn at 3.49 Å, 6 Sr at 3.99–4.10 Å
Li ×1 at 0.5000 0.5000 0.0000; neighbours 8 Sr at 3.49 Å
Sn ×1 at 0.0000 0.0000 0.0000; neighbours 8 Sr at 3.49 Å
Volume 130.5 Å³ per formula unit, formation energy -39 kcal/mol
Same arrangement of atoms: Y2HgTl, Ba2PdAu, Y2CdHg, Ca2HgTl

---

### Li4Mn3Fe2V3O16
Space group P1 (No. 1), 28 atoms in the conventional cell
Cell: a = 5.755 Å, b = 5.763 Å, c = 9.474 Å, α = 91.32 °, β = 90.99 °, γ = 119.24 °
Li ×1 at 0.3234 0.6688 0.8954; neighbours 4 O at 1.92–1.97 Å
Li ×1 at 0.0148 0.0041 0.9939; neighbours 4 O at 1.76–1.93 Å
Li ×1 at 0.9862 0.9945 0.4935; neighbours 4 O at 1.76–1.92 Å
Li ×1 at 0.6769 0.3364 0.3991; neighbours 4 O at 1.91–1.98 Å
Mn ×1 at 0.6780 0.8322 0.2051; neighbours 6 O at 1.87–2.21 Å, 2 V at 2.81–2.85 Å
Mn ×1 at 0.8272 0.6633 0.7094; neighbours 6 O at 1.89–2.22 Å
Mn ×1 at 0.8163 0.1654 0.7151; neighbours 6 O at 1.88–1.96 Å, 1 V at 2.84 Å
V ×1 at 0.1932 0.8386 0.2201; neighbours 6 O at 1.77–2.02 Å, 1 Mn at 2.81 Å, 1 V at 2.82 Å
V ×1 at 0.1879 0.3473 0.2176; neighbours 6 O at 1.77–2.00 Å, 1 V at 2.82 Å, 1 Mn at 2.85 Å
V ×1 at 0.3315 0.1814 0.7189; neighbours 6 O at 1.75–2.01 Å, 1 Mn at 2.84 Å
Fe ×1 at 0.3133 0.6562 0.5002; neighbours 6 O at 1.91–2.28 Å
Fe ×1 at 0.6751 0.3289 0.9951; neighbours 6 O at 1.92–2.16 Å
O ×1 at 0.1819 0.8601 0.5968; neighbours 1 Fe at 1.91 Å, 1 Li at 1.92 Å, 1 V at 1.95 Å, 1 Mn at 2.11 Å
O ×1 at 0.0358 0.5264 0.3378; neighbours 1 Li at 1.91 Å, 2 V at 1.96–2.00 Å, 1 Fe at 2.04 Å
O ×1 at 0.3460 0.6661 0.1028; neighbours 1 Mn at 1.90 Å, 2 V at 1.96 Å, 1 Li at 1.97 Å
O ×1 at 0.0030 0.0012 0.3077; neighbours 1 Li at 1.76 Å, 1 Mn at 1.87 Å, 2 V at 1.94–1.97 Å
O ×1 at 0.9854 0.9974 0.8083; neighbours 1 Li at 1.76 Å, 2 Mn at 1.89 Å, 1 V at 1.96 Å
O ×1 at 0.1404 0.3197 0.6046; neighbours 1 Li at 1.91 Å, 1 Mn at 1.96 Å, 1 V at 1.97 Å, 1 Fe at 1.99 Å
O ×1 at 0.4838 0.9651 0.3310; neighbours 1 V at 1.77 Å, 1 Li at 1.95 Å, 1 Mn at 2.02 Å, 1 Fe at 2.28 Å
O ×1 at 0.4589 0.4923 0.3427; neighbours 1 V at 1.77 Å, 1 Li at 1.94 Å, 1 Fe at 2.14 Å, 1 Mn at 2.21 Å
O ×1 at 0.3374 0.1610 0.1043; neighbours 1 Li at 1.90 Å, 2 V at 1.98 Å, 1 Fe at 2.02 Å
O ×1 at 0.6684 0.8361 0.5986; neighbours 1 Li at 1.91 Å, 2 Mn at 1.96 Å, 1 Fe at 1.98 Å
O ×1 at 0.4750 0.4482 0.8422; neighbours 1 V at 1.75 Å, 1 Li at 1.92 Å, 1 Fe at 2.16 Å, 1 Mn at 2.22 Å
O ×1 at 0.5234 0.0323 0.8330; neighbours 1 Mn at 1.88 Å, 1 Li at 1.95 Å, 1 V at 2.01 Å, 1 Fe at 2.10 Å
O ×1 at 0.6582 0.3286 0.6072; neighbours 2 Mn at 1.90 Å, 1 Li at 1.98 Å, 1 V at 1.98 Å
O ×1 at 0.8576 0.6802 0.0968; neighbours 1 Li at 1.93 Å, 1 Mn at 1.94 Å, 1 Fe at 1.98 Å, 1 V at 2.02 Å
O ×1 at 0.9513 0.4781 0.8333; neighbours 2 Mn at 1.90–1.95 Å, 1 Li at 1.94 Å, 1 Fe at 2.10 Å
O ×1 at 0.8697 0.1903 0.0974; neighbours 1 Li at 1.91 Å, 1 Fe at 1.92 Å, 1 V at 1.93 Å, 1 Mn at 2.10 Å
Volume 274.0 Å³ per formula unit, formation energy -1415 kcal/mol

---

### Cr3Cu
Space group Pm-3m (No. 221), 4 atoms in the conventional cell
Cell: a = 3.629 Å
Cr ×3 at 0.0000 0.5000 0.5000; neighbours 8 Cr at 2.57 Å, 4 Cu at 2.57 Å
Cu ×1 at 0.0000 0.0000 0.0000; neighbours 12 Cr at 2.57 Å
Volume 47.8 Å³ per formula unit, formation energy 29 kcal/mol
Same arrangement of atoms: Mg3Sc, Rb3Sm, Ca3Y, Mg3Tl

* * *

LiMn2S4
Space group Fd-3m (No. 227), 56 atoms in the conventional cell, origin choice 2
Cell: a = 9.939 Å
Li ×8 at 0.6250 0.1250 0.1250
Mn ×16 at 0.5000 0.7500 0.2500
S ×32 at 0.7396 0.0104 0.5104
Volume 122.7 Å³ per formula unit, formation energy -146 kcal/mol

NbRuB
Space group Pmma (No. 51), 18 atoms in the conventional cell
Cell: a = 10.832 Å, b = 3.157 Å, c = 6.339 Å
Nb ×4 at 0.4560 0.5000 0.7766
Nb ×2 at 0.7500 0.5000 0.8564
B ×2 at 0.7500 0.5000 0.4513
B ×4 at 0.5837 0.0000 0.9501
Ru ×4 at 0.6247 0.0000 0.5730
Ru ×2 at 0.7500 0.0000 0.2026
Volume 36.1 Å³ per formula unit, formation energy -42 kcal/mol